Relaxed crystal structures (computed, ±3 kJ/mol per atom)

### Y3Al3V2O12
Space group P-1 (No. 2), 80 atoms in the conventional cell
Cell: a = 10.506 Å, b = 10.515 Å, c = 10.515 Å, α = 109.50 °, β = 109.43 °, γ = 109.42 °
Y ×2 at 0.2495 0.8749 0.1251
Y ×2 at 0.7499 0.6256 0.3746
Y ×2 at 0.1248 0.8745 0.7500
Y ×2 at 0.3751 0.6252 0.2507
Y ×2 at 0.3744 0.2501 0.1257
Y ×2 at 0.1244 0.7492 0.3745
Al ×2 at 0.2496 0.6241 0.8755
Al ×2 at 0.7487 0.8737 0.6250
Al ×2 at 0.3749 0.1244 0.7492
Al ×2 at 0.1246 0.3746 0.2488
Al ×2 at 0.6264 0.2514 0.3754
Al ×2 at 0.8758 0.7518 0.1262
V ×1 at 0.0000 0.0000 0.0000
V ×1 at 0.5000 0.5000 0.0000
V ×1 at 0.0000 0.5000 0.5000
V ×1 at 0.5000 0.5000 0.5000
V ×1 at 0.5000 0.0000 0.5000
V ×1 at 0.5000 0.0000 0.0000
V ×1 at 0.0000 0.0000 0.5000
V ×1 at 0.0000 0.5000 0.0000
O ×2 at 0.4785 0.0996 0.1845
O ×2 at 0.5861 0.4019 0.3771
O ×2 at 0.9143 0.7945 0.3167
O ×2 at 0.2884 0.8134 0.9137
O ×2 at 0.3150 0.4002 0.0215
O ×2 at 0.0257 0.7125 0.1251
O ×2 at 0.2082 0.6218 0.0247
O ×2 at 0.1226 0.0981 0.9146
O ×2 at 0.5972 0.6830 0.4770
O ×2 at 0.1832 0.7071 0.5858
O ×2 at 0.9000 0.8751 0.5869
O ×2 at 0.3745 0.7876 0.4744
O ×2 at 0.3774 0.0852 0.9006
O ×2 at 0.5867 0.6865 0.2121
O ×2 at 0.1198 0.5221 0.2058
O ×2 at 0.0228 0.8164 0.9016
O ×2 at 0.3139 0.4134 0.2885
O ×2 at 0.9144 0.6208 0.5993
O ×2 at 0.1842 0.9754 0.5986
O ×2 at 0.4759 0.8786 0.2921
O ×2 at 0.2941 0.9785 0.3803
O ×2 at 0.2119 0.0866 0.1856
O ×2 at 0.9006 0.5264 0.3138
O ×2 at 0.5979 0.4140 0.1211
Volume 223.7 Å³ per formula unit, formation energy -6757 kJ/mol

### AlW3O8
Space group P1 (No. 1), 12 atoms in the conventional cell
Cell: a = 4.933 Å, b = 5.263 Å, c = 5.761 Å, α = 107.73 °, β = 92.12 °, γ = 99.51 °
Al ×1 at 0.6360 0.2113 0.7428
W ×1 at 0.9664 0.0776 0.2210
W ×1 at 0.6654 0.5960 0.3590
W ×1 at 0.2588 0.5879 0.0837
O ×1 at 0.6185 0.8632 0.6376
O ×1 at 0.7878 0.3314 0.5144
O ×1 at 0.6106 0.8506 0.1442
O ×1 at 0.8404 0.3446 0.0406
O ×1 at 0.1228 0.8497 0.9559
O ×1 at 0.3291 0.3335 0.8023
O ×1 at 0.3017 0.3446 0.3049
O ×1 at 0.0625 0.8056 0.3721
Volume 139.9 Å³ per formula unit, formation energy -2427 kJ/mol

### Al2W3O12
Space group P1 (No. 1), 17 atoms in the conventional cell
Cell: a = 4.533 Å, b = 5.417 Å, c = 7.495 Å, α = 87.79 °, β = 87.85 °, γ = 87.73 °
Al ×1 at 0.5010 0.1463 0.8456
Al ×1 at 0.4959 0.8477 0.1679
W ×1 at 0.9968 0.3754 0.1585
W ×1 at 0.9963 0.0336 0.4786
W ×1 at 0.0017 0.6633 0.7966
O ×1 at 0.7819 0.0507 0.2701
O ×1 at 0.8291 0.6819 0.5916
O ×1 at 0.8020 0.3566 0.9432
O ×1 at 0.1631 0.3170 0.3971
O ×1 at 0.2153 0.9410 0.7358
O ×1 at 0.2133 0.6298 0.0735
O ×1 at 0.2874 0.8344 0.3861
O ×1 at 0.2845 0.4276 0.7645
O ×1 at 0.3041 0.1265 0.0688
O ×1 at 0.7172 0.1523 0.6356
O ×1 at 0.7045 0.8507 0.9389
O ×1 at 0.7058 0.5653 0.2475
Volume 183.6 Å³ per formula unit, formation energy -3999 kJ/mol

### Al2W2O7
Space group Cm (No. 8), 44 atoms in the conventional cell
Cell: a = 12.426 Å, b = 5.872 Å, c = 8.802 Å, β = 134.76 °
Al ×4 at 0.7507 0.2478 0.9947
Al ×2 at 0.9892 0.5000 0.9835
Al ×2 at 0.5023 0.5000 0.4985
W ×4 at 0.2689 0.7802 0.5024
W ×2 at 0.4578 0.0000 0.4997
W ×2 at 0.0273 0.0000 0.0471
O ×2 at 0.8378 0.5000 0.9804
O ×2 at 0.6476 0.0000 0.9932
O ×4 at 0.5943 0.7810 0.2017
O ×4 at 0.3997 0.2366 0.3013
O ×2 at 0.1484 0.0000 0.0001
O ×2 at 0.6505 0.5000 0.5015
O ×4 at 0.5966 0.2385 0.6909
O ×2 at 0.3546 0.5000 0.4991
O ×2 at 0.3605 0.5000 0.0134
O ×4 at 0.4018 0.2604 0.8006
Volume 114.0 Å³ per formula unit, formation energy -2634 kJ/mol